# Relaxed crystal structures (calculated, from a machine-learned potential, ±0.05 eV per atom)

### Sr2Ca6Co5Fe3O24
Space group P1 (No. 1), 40 atoms in the conventional cell
Cell: a = 7.513 Å, b = 7.522 Å, c = 7.563 Å, α = 90.03 °, β = 90.10 °, γ = 90.22 °
Sr ×1 at 0.7500 0.7506 0.2360
Sr ×1 at 0.7515 0.7501 0.7385
Ca ×1 at 0.7493 0.2503 0.2258
Ca ×1 at 0.2471 0.2492 0.2682
Ca ×1 at 0.2505 0.7488 0.2526
Ca ×1 at 0.7496 0.2504 0.7455
Ca ×1 at 0.2496 0.2494 0.7738
Ca ×1 at 0.2508 0.7501 0.7556
Fe ×1 at 0.0025 0.0018 0.0002
Fe ×1 at 0.0021 0.4978 0.9999
Fe ×1 at 0.4973 0.0020 0.9999
Co ×1 at 0.4969 0.4978 0.0004
Co ×1 at 0.0030 0.0017 0.5005
Co ×1 at 0.0010 0.4966 0.4995
Co ×1 at 0.4989 0.0032 0.4994
Co ×1 at 0.4970 0.4981 0.5004
O ×1 at 0.9766 0.0345 0.2422
O ×1 at 0.9732 0.4681 0.2422
O ×1 at 0.5247 0.0338 0.2417
O ×1 at 0.5218 0.4710 0.2358
O ×1 at 0.0320 0.9724 0.7596
O ×1 at 0.0343 0.5243 0.7578
O ×1 at 0.4682 0.9747 0.7578
O ×1 at 0.4702 0.5236 0.7658
O ×1 at 0.7509 0.9742 0.9767
O ×1 at 0.7569 0.5240 0.9749
O ×1 at 0.2497 0.0420 0.0296
O ×1 at 0.2436 0.4588 0.0314
O ×1 at 0.7355 0.0251 0.5232
O ×1 at 0.7632 0.4749 0.5231
O ×1 at 0.2648 0.9781 0.4698
O ×1 at 0.2364 0.5212 0.4701
O ×1 at 0.9686 0.2484 0.9630
O ×1 at 0.0350 0.7511 0.0304
O ×1 at 0.5330 0.2452 0.9638
O ×1 at 0.4642 0.7565 0.0297
O ×1 at 0.0305 0.2354 0.5303
O ×1 at 0.9834 0.7658 0.4775
O ×1 at 0.4693 0.2637 0.5281
O ×1 at 0.5168 0.7351 0.4795
Volume 427.4 Å³ per formula unit, formation energy -80.80 eV per formula unit

### Sr3Ca5Co3Fe5O20
Space group P1 (No. 1), 144 atoms in the conventional cell
Cell: a = 10.667 Å, b = 11.065 Å, c = 17.062 Å, α = 108.92 °, β = 108.18 °, γ = 90.03 °
Sr: neighbours 9 O at 2.40–3.28 Å
Ca: neighbours 8 O at 2.28–3.06 Å
Fe: neighbours 4 to 6 O at 1.82–2.25 Å
Co: neighbours 6 O at 1.87–2.30 Å
O: neighbours 0 to 2 Fe at 1.82–2.25 Å, 0 to 4 Ca at 2.28–3.06 Å, 0 to 4 Sr at 2.40–3.28 Å, 0 to 2 Co at 1.87–2.30 Å
Volume 449.6 Å³ per formula unit, formation energy -83.52 eV per formula unit

### Sr7CaCo3Fe5O20
Space group P1 (No. 1), 144 atoms in the conventional cell
Cell: a = 10.810 Å, b = 11.150 Å, c = 17.454 Å, α = 108.49 °, β = 107.92 °, γ = 90.21 °
Sr: neighbours 9 O at 2.41–3.26 Å
Ca: neighbours 8 O at 2.33–3.05 Å
Fe: neighbours 4 to 6 O at 1.83–2.30 Å
Co: neighbours 6 O at 1.85–2.36 Å
O: neighbours 0 to 2 Fe at 1.83–2.30 Å, 1 to 4 Sr at 2.41–3.26 Å, 0 to 2 Co at 1.85–2.36 Å, 0 to 2 Ca at 2.33–3.05 Å
Volume 471.6 Å³ per formula unit, formation energy -83.12 eV per formula unit

### Sr2Ca6Co7FeO20
Space group P1 (No. 1), 144 atoms in the conventional cell
Cell: a = 10.581 Å, b = 10.989 Å, c = 16.966 Å, α = 71.15 °, β = 71.86 °, γ = 89.99 °
Sr: neighbours 9 O at 2.39–3.23 Å
Ca: neighbours 8 to 9 O at 2.26–3.15 Å
Fe: neighbours 4 O at 1.83–1.91 Å
Co: neighbours 4 to 6 O at 1.79–2.28 Å
O: neighbours 0 to 2 Co at 1.79–2.28 Å, 0 to 4 Ca at 2.26–3.15 Å, 0 to 3 Sr at 2.39–3.23 Å, 0 to 2 Fe at 1.83–1.91 Å
Volume 440.8 Å³ per formula unit, formation energy -78.02 eV per formula unit

### Sr7CaCo2Fe6O20
Space group P1 (No. 1), 144 atoms in the conventional cell
Cell: a = 10.870 Å, b = 11.208 Å, c = 17.391 Å, α = 108.78 °, β = 108.15 °, γ = 90.08 °
Sr: neighbours 9 O at 2.42–3.29 Å
Ca: neighbours 8 O at 2.32–3.10 Å
Fe: neighbours 4 to 6 O at 1.83–2.28 Å
Co: neighbours 6 O at 1.86–2.39 Å
O: neighbours 0 to 2 Fe at 1.83–2.28 Å, 1 to 4 Sr at 2.42–3.29 Å, 0 to 2 Co at 1.86–2.39 Å, 0 to 2 Ca at 2.32–3.10 Å
Volume 473.5 Å³ per formula unit, formation energy -84.73 eV per formula unit

### Sr3Ca5Co7FeO20
Space group P1 (No. 1), 144 atoms in the conventional cell
Cell: a = 10.628 Å, b = 11.013 Å, c = 17.068 Å, α = 108.80 °, β = 108.13 °, γ = 90.04 °
Sr: neighbours 9 O at 2.38–3.27 Å
Ca: neighbours 8 to 9 O at 2.26–3.14 Å
Fe: neighbours 4 O at 1.83–1.90 Å
Co: neighbours 4 to 6 O at 1.79–2.33 Å
O: neighbours 0 to 2 Co at 1.79–2.33 Å, 0 to 4 Ca at 2.26–3.14 Å, 0 to 4 Sr at 2.38–3.27 Å, 0 to 2 Fe at 1.83–1.90 Å
Volume 446.5 Å³ per formula unit, formation energy -77.91 eV per formula unit

### CaCo2Ga3
Space group Cmcm (No. 63), 24 atoms in the conventional cell
Cell: a = 9.654 Å, b = 7.707 Å, c = 5.257 Å
Ca ×4 at 0.5000 0.6541 0.7500
Ga ×4 at 0.5000 0.0450 0.7500
Ga ×8 at 0.6928 0.2771 0.7500
Co ×8 at 0.7929 0.5000 0.0000
Volume 97.8 Å³ per formula unit, formation energy -2.27 eV per formula unit

### CaCoGeO4
Space group Pnma (No. 62), 28 atoms in the conventional cell
Cell: a = 11.226 Å, b = 6.380 Å, c = 4.989 Å
Ca ×4 at 0.7731 0.2500 0.5113
Co ×4 at 0.0000 0.0000 0.0000
Ge ×4 at 0.5799 0.2500 0.0769
O ×4 at 0.5797 0.2500 0.7282
O ×8 at 0.6482 0.0328 0.2302
O ×4 at 0.9420 0.2500 0.2497
Volume 89.3 Å³ per formula unit, formation energy -16.00 eV per formula unit

* * *

### CaCoLaNbO6
Space group Pc (No. 7), 20 atoms in the conventional cell
Cell: a = 5.513 Å, b = 5.665 Å, c = 9.568 Å, β = 124.90 °
Ca ×2 at 0.2350 0.1973 0.7480; neighbours 8 O at 2.35–2.79 Å
La ×2 at 0.7620 0.2988 0.2516; neighbours 10 O at 2.38–3.30 Å
Nb ×2 at 0.5013 0.2449 0.5014; neighbours 6 O at 1.97–2.00 Å
Co ×2 at 0.0007 0.2510 0.9998; neighbours 6 O at 2.08–2.12 Å
O ×2 at 0.8361 0.4437 0.5458; neighbours 1 Nb at 1.99 Å, 1 Co at 2.11 Å, 1 Ca at 2.38 Å, 2 La at 2.66–2.73 Å
O ×2 at 0.1688 0.0477 0.4559; neighbours 1 Nb at 1.97 Å, 1 Co at 2.08 Å, 1 La at 2.42 Å, 2 Ca at 2.62–2.74 Å
O ×2 at 0.7473 0.9638 0.5485; neighbours 1 Nb at 1.97 Å, 1 Co at 2.10 Å, 1 La at 2.41 Å, 2 Ca at 2.60–2.79 Å
O ×2 at 0.2577 0.5350 0.4492; neighbours 1 Nb at 2.00 Å, 1 Co at 2.12 Å, 1 Ca at 2.40 Å, 2 La at 2.63–2.79 Å
O ×2 at 0.3425 0.7816 0.7566; neighbours 1 Nb at 1.98 Å, 1 Co at 2.08 Å, 2 La at 2.38–3.21 Å, 1 Ca at 2.42 Å
O ×2 at 0.6486 0.7248 0.2432; neighbours 1 Nb at 1.97 Å, 1 Co at 2.09 Å, 1 Ca at 2.35 Å, 2 La at 2.48–3.30 Å
Volume 122.5 Å³ per formula unit, formation energy -29.86 eV per formula unit

### CaCo2Pb2La2Sb2O12
Space group P1 (No. 1), 21 atoms in the conventional cell
Cell: a = 6.005 Å, b = 6.542 Å, c = 9.100 Å, α = 86.16 °, β = 85.62 °, γ = 89.99 °
Ca ×1 at 0.8470 0.7289 0.1590; neighbours 4 O at 2.18–2.33 Å
La ×1 at 0.5005 0.3663 0.6841; neighbours 7 O at 2.41–2.65 Å, 1 Sb at 3.25 Å
La ×1 at 0.0605 0.1349 0.3502; neighbours 6 O at 2.35–2.64 Å
Co ×1 at 0.0018 0.6197 0.5167; neighbours 4 O at 1.95–2.05 Å
Co ×1 at 0.3559 0.9730 0.9527; neighbours 4 O at 1.91–2.09 Å
Sb ×1 at 0.0171 0.4394 0.9010; neighbours 3 O at 1.92–1.94 Å
Sb ×1 at 0.5466 0.9448 0.5150; neighbours 6 O at 1.94–2.02 Å, 1 La at 3.25 Å
Pb ×1 at 0.3589 0.6471 0.2417; neighbours 5 O at 2.21–2.96 Å
Pb ×1 at 0.8420 0.9367 0.7992; neighbours 5 O at 2.26–2.87 Å
O ×1 at 0.7061 0.9325 0.3223; neighbours 1 Sb at 1.94 Å, 1 Ca at 2.18 Å, 1 La at 2.54 Å, 1 Pb at 2.96 Å
O ×1 at 0.1265 0.5115 0.6981; neighbours 1 Sb at 1.94 Å, 1 Co at 1.95 Å, 1 La at 2.44 Å
O ×1 at 0.4687 0.9787 0.7300; neighbours 1 Sb at 2.00 Å, 1 Co at 2.09 Å, 1 Pb at 2.39 Å, 1 La at 2.55 Å
O ×1 at 0.0235 0.5002 0.3196; neighbours 1 Co at 2.00 Å, 1 Pb at 2.27 Å, 1 Ca at 2.33 Å, 1 La at 2.40 Å
O ×1 at 0.2698 0.8082 0.4538; neighbours 1 Sb at 2.02 Å, 1 Co at 2.05 Å, 1 Pb at 2.29 Å, 1 La at 2.64 Å
O ×1 at 0.6104 0.8094 0.9909; neighbours 1 Co at 1.91 Å, 1 Ca at 2.20 Å, 2 Pb at 2.26–2.79 Å
O ×1 at 0.8029 0.1257 0.5578; neighbours 1 Sb at 2.02 Å, 2 La at 2.35–2.65 Å, 1 Pb at 2.47 Å
O ×1 at 0.2683 0.2617 0.9218; neighbours 1 Sb at 1.92 Å, 1 Co at 1.97 Å, 1 La at 2.54 Å
O ×1 at 0.3814 0.2028 0.4736; neighbours 1 Sb at 1.99 Å, 2 La at 2.36–2.41 Å
O ×1 at 0.7735 0.2650 0.8634; neighbours 1 Sb at 1.92 Å, 1 Pb at 2.29 Å, 1 La at 2.46 Å
O ×1 at 0.6916 0.6813 0.5821; neighbours 1 Co at 1.96 Å, 1 Sb at 2.01 Å, 1 La at 2.45 Å, 1 Pb at 2.87 Å
O ×1 at 0.1686 0.9029 0.1419; neighbours 1 Co at 2.01 Å, 1 Pb at 2.21 Å, 1 Ca at 2.23 Å, 1 La at 2.55 Å
Volume 355.6 Å³ per formula unit, formation energy -42.05 eV per formula unit

### CaCo2Pb2La2Sb2O12
Space group P1 (No. 1), 21 atoms in the conventional cell
Cell: a = 6.447 Å, b = 6.509 Å, c = 7.202 Å, α = 91.78 °, β = 91.87 °, γ = 94.35 °
Ca ×1 at 0.3016 0.9465 0.5862; neighbours 6 O at 2.26–2.67 Å
La ×1 at 0.5622 0.5111 0.7834; neighbours 7 O at 2.31–3.35 Å
La ×1 at 0.0047 0.8968 0.1645; neighbours 8 O at 2.40–3.08 Å
Co ×1 at 0.6968 0.1236 0.3912; neighbours 4 O at 1.95–2.15 Å, 1 Pb at 2.54 Å
Co ×1 at 0.0055 0.3445 0.0144; neighbours 4 O at 1.96–2.11 Å
Sb ×1 at 0.4801 0.0176 0.0300; neighbours 6 O at 1.95–2.04 Å
Sb ×1 at 0.0044 0.4927 0.4985; neighbours 6 O at 1.95–2.03 Å
Pb ×1 at 0.4531 0.5289 0.2573; neighbours 6 O at 2.30–3.01 Å
Pb ×1 at 0.8485 0.0364 0.7070; neighbours 5 O at 2.40–2.80 Å, 1 Co at 2.54 Å
O ×1 at 0.0504 0.5422 0.2260; neighbours 1 Co at 1.96 Å, 1 Sb at 2.03 Å, 1 La at 2.40 Å, 1 Pb at 2.61 Å
O ×1 at 0.4889 0.1583 0.7934; neighbours 1 Sb at 1.96 Å, 1 Ca at 2.26 Å, 1 La at 2.31 Å, 1 Pb at 2.59 Å
O ×1 at 0.9364 0.4619 0.7702; neighbours 1 Co at 1.99 Å, 1 Sb at 2.03 Å, 1 La at 2.46 Å, 1 Pb at 2.80 Å
O ×1 at 0.4660 0.9333 0.2980; neighbours 1 Co at 1.95 Å, 1 Sb at 2.03 Å, 1 Ca at 2.36 Å, 1 Pb at 2.63 Å, 1 La at 3.08 Å
O ×1 at 0.0244 0.1938 0.4514; neighbours 1 Sb at 1.98 Å, 1 Co at 2.15 Å, 1 Pb at 2.41 Å, 1 Ca at 2.67 Å, 1 La at 2.78 Å
O ×1 at 0.2776 0.8042 0.9267; neighbours 1 Sb at 1.95 Å, 2 La at 2.59–2.93 Å, 1 Ca at 2.65 Å
O ×1 at 0.9839 0.7899 0.4981; neighbours 1 Sb at 1.95 Å, 1 Ca at 2.28 Å, 1 Pb at 2.40 Å, 1 La at 2.53 Å
O ×1 at 0.7255 0.2070 0.1157; neighbours 1 Sb at 2.00 Å, 2 Co at 2.08–2.11 Å, 2 La at 2.83–3.35 Å, 1 Pb at 3.01 Å
O ×1 at 0.6978 0.4347 0.4742; neighbours 1 Sb at 1.98 Å, 1 Co at 2.09 Å, 1 Pb at 2.31 Å, 1 La at 2.47 Å
O ×1 at 0.6908 0.8065 0.9813; neighbours 1 Sb at 2.04 Å, 2 La at 2.40–2.43 Å, 1 Pb at 2.69 Å
O ×1 at 0.3100 0.5609 0.5440; neighbours 1 Sb at 2.00 Å, 1 Pb at 2.30 Å, 1 La at 2.38 Å, 1 Ca at 2.52 Å
O ×1 at 0.2517 0.1971 0.0967; neighbours 1 Co at 2.00 Å, 1 Sb at 2.01 Å, 1 La at 2.50 Å, 1 Pb at 2.65 Å
Volume 301.0 Å³ per formula unit, formation energy -41.26 eV per formula unit

### CaCo2Pb2La2Sb2O12
Space group P1 (No. 1), 21 atoms in the conventional cell
Cell: a = 5.561 Å, b = 5.709 Å, c = 10.247 Å, α = 75.81 °, β = 88.08 °, γ = 87.96 °
Ca ×1 at 0.4824 0.3047 0.5898; neighbours 5 O at 2.24–2.90 Å
La ×1 at 0.5407 0.4624 0.2236; neighbours 10 O at 2.34–3.24 Å, 1 Sb at 3.28 Å
La ×1 at 0.9929 0.1030 0.8334; neighbours 9 O at 2.18–3.28 Å
Co ×1 at 0.9997 0.3721 0.4364; neighbours 5 O at 1.92–2.23 Å
Co ×1 at 0.5082 0.0479 0.0188; neighbours 6 O at 2.00–2.19 Å
Sb ×1 at 0.0172 0.5312 0.0210; neighbours 6 O at 1.95–2.04 Å, 1 La at 3.28 Å
Sb ×1 at 0.4948 0.8715 0.4302; neighbours 4 O at 1.94–2.21 Å
Pb ×1 at 0.5397 0.6639 0.8245; neighbours 4 O at 2.27–2.44 Å
Pb ×1 at 0.0068 0.9409 0.2334; neighbours 8 O at 2.43–3.06 Å
O ×1 at 0.5571 0.0670 0.8073; neighbours 1 Co at 2.15 Å, 1 Pb at 2.27 Å, 1 Ca at 2.35 Å, 2 La at 2.47–3.14 Å
O ×1 at 0.0138 0.4005 0.2158; neighbours 1 Sb at 1.95 Å, 1 Co at 2.23 Å, 1 Pb at 2.59 Å, 2 La at 2.64–2.97 Å
O ×1 at 0.4724 0.0225 0.2354; neighbours 1 Sb at 1.98 Å, 1 Co at 2.19 Å, 2 La at 2.53–3.24 Å, 2 Pb at 2.65–2.99 Å
O ×1 at 0.9728 0.6804 0.8294; neighbours 1 Sb at 1.96 Å, 1 Pb at 2.42 Å, 2 La at 2.43–3.28 Å
O ×1 at 0.0850 0.2519 0.6212; neighbours 1 Co at 1.92 Å, 1 La at 2.18 Å, 1 Ca at 2.24 Å
O ×1 at 0.7193 0.3531 0.0049; neighbours 1 Sb at 2.01 Å, 1 Co at 2.11 Å, 1 Pb at 2.44 Å, 2 La at 2.62–2.89 Å
O ×1 at 0.7605 0.6611 0.3997; neighbours 1 Sb at 1.94 Å, 1 Co at 2.05 Å, 1 Pb at 2.45 Å, 1 La at 2.70 Å, 1 Ca at 2.90 Å
O ×1 at 0.3093 0.7254 0.0179; neighbours 1 Sb at 1.99 Å, 1 Co at 2.18 Å, 1 Pb at 2.41 Å, 2 La at 2.62–3.04 Å
O ×1 at 0.2991 0.5657 0.3932; neighbours 1 Co at 2.01 Å, 1 Sb at 2.21 Å, 1 La at 2.34 Å, 1 Ca at 2.42 Å, 1 Pb at 2.85 Å
O ×1 at 0.8024 0.8023 0.0617; neighbours 1 Sb at 2.04 Å, 1 Co at 2.10 Å, 1 Pb at 2.43 Å, 2 La at 2.66–2.75 Å
O ×1 at 0.7040 0.1650 0.4290; neighbours 1 Sb at 2.07 Å, 1 Co at 2.07 Å, 1 Ca at 2.30 Å, 1 La at 2.53 Å, 1 Pb at 3.06 Å
O ×1 at 0.2098 0.2576 0.9903; neighbours 1 Sb at 1.95 Å, 1 Co at 2.00 Å, 1 La at 2.39 Å, 1 Pb at 2.92 Å
Volume 315.1 Å³ per formula unit, formation energy -42.71 eV per formula unit

### CaMg14Co
Space group Amm2 (No. 38), 32 atoms in the conventional cell
Cell: a = 10.213 Å, b = 6.250 Å, c = 11.313 Å
Ca ×2 at 0.5000 0.5000 0.6824; neighbours 2 Co at 3.15 Å, 10 Mg at 3.18–3.23 Å
Mg ×2 at 0.0000 0.5000 0.6648; neighbours 12 Mg at 3.09–3.27 Å
Mg ×2 at 0.0000 0.0000 0.6696; neighbours 12 Mg at 3.13–3.33 Å
Mg ×4 at 0.5000 0.7619 0.4360; neighbours 1 Co at 2.85 Å, 8 Mg at 2.98–3.28 Å, 2 Ca at 3.23 Å
Mg ×4 at 0.0000 0.7443 0.4174; neighbours 12 Mg at 3.05–3.46 Å
Mg ×8 at 0.2515 0.7560 0.5802; neighbours 10 Mg at 3.02–3.40 Å, 1 Co at 3.07 Å, 1 Ca at 3.22 Å
Mg ×4 at 0.2373 0.0000 0.3341; neighbours 11 Mg at 3.05–3.29 Å, 1 Ca at 3.18 Å
Mg ×4 at 0.2823 0.5000 0.3167; neighbours 1 Co at 2.91 Å, 11 Mg at 3.07–3.46 Å
Co ×2 at 0.5000 0.0000 0.6510; neighbours 8 Mg at 2.85–3.07 Å, 2 Ca at 3.15 Å
Volume 361.0 Å³ per formula unit, formation energy 1.15 eV per formula unit

### CaMg14Co
Space group P-6m2 (No. 187), 16 atoms in the conventional cell
Cell: a = 6.405 Å, c = 10.168 Å
Ca ×1 at 0.0000 0.0000 0.0000; neighbours 12 Mg at 3.20–3.29 Å
Mg ×3 at 0.0118 0.5059 0.0000; neighbours 10 Mg at 3.09–3.32 Å, 2 Ca at 3.20 Å
Mg ×3 at 0.9902 0.4951 0.5000; neighbours 10 Mg at 3.00–3.30 Å, 2 Co at 3.20 Å
Mg ×6 at 0.1619 0.8381 0.2713; neighbours 1 Co at 2.94 Å, 10 Mg at 3.00–3.32 Å, 1 Ca at 3.29 Å
Mg ×2 at 0.6667 0.3333 0.2401; neighbours 12 Mg at 3.10–3.22 Å
Co ×1 at 0.0000 0.0000 0.5000; neighbours 12 Mg at 2.94–3.20 Å
Volume 361.3 Å³ per formula unit, formation energy 1.28 eV per formula unit
Same arrangement of atoms: Mg14CdSn, KMg14Ti, CaMg14Ti, KLiMg14